## Relaxed crystal structures (calculated, ±0.03 eV/atom)

### CoP2O7
Space group P2_1/c (No. 14), 40 atoms in the conventional cell
Cell: a = 6.984 Å, b = 7.697 Å, c = 8.861 Å, β = 110.04 °
Co ×4 at 0.2341 0.4918 0.2518
P ×4 at 0.4272 0.2599 0.5578
P ×4 at 0.1710 0.7006 0.9431
O ×4 at 0.8350 0.3205 0.8873
O ×4 at 0.4985 0.9128 0.8277
O ×4 at 0.3316 0.3064 0.3802
O ×4 at 0.6159 0.3597 0.0668
O ×4 at 0.2729 0.1431 0.5899
O ×4 at 0.0279 0.5847 0.8149
O ×4 at 0.1575 0.6055 0.4103
Volume 111.9 Å³ per formula unit, formation energy -1.875 eV/atom

### CoP4O12
Space group C2/c (No. 15), 68 atoms in the conventional cell
Cell: a = 11.581 Å, b = 8.700 Å, c = 9.332 Å, β = 116.26 °
Co ×4 at 0.2500 0.2500 0.5000
P ×8 at 0.0034 0.2884 0.9575
P ×8 at 0.8054 0.4861 0.3073
O ×8 at 0.1432 0.6408 0.5548
O ×8 at 0.0676 0.4220 0.6668
O ×8 at 0.2829 0.5917 0.1635
O ×8 at 0.0148 0.1483 0.8688
O ×8 at 0.7566 0.4117 0.1497
O ×8 at 0.9403 0.7324 0.5650
Volume 210.8 Å³ per formula unit, formation energy -1.995 eV/atom

### CoP2O7
Space group P2_1/c (No. 14), 40 atoms in the conventional cell
Cell: a = 8.091 Å, b = 4.672 Å, c = 13.303 Å, β = 113.93 °
Co ×4 at 0.2489 0.7495 0.4980
P ×4 at 0.1656 0.2500 0.6208
P ×4 at 0.6633 0.7500 0.1224
O ×4 at 0.2902 0.0692 0.5864
O ×4 at 0.3401 0.9364 0.4090
O ×4 at 0.2077 0.4313 0.4080
O ×4 at 0.9798 0.3813 0.0912
O ×4 at 0.1588 0.9371 0.0877
O ×4 at 0.2578 0.2505 0.2492
O ×4 at 0.5236 0.3826 0.4127
Volume 114.9 Å³ per formula unit, formation energy -1.880 eV/atom

### Co4P6O21
Space group P2_1/c (No. 14), 124 atoms in the conventional cell
Cell: a = 7.284 Å, b = 21.234 Å, c = 11.907 Å, β = 127.08 °
Co ×4 at 0.6718 0.7611 0.2071
Co ×4 at 0.2284 0.4963 0.7681
Co ×4 at 0.7137 0.2506 0.2715
Co ×4 at 0.1949 0.9931 0.7482
P ×4 at 0.7639 0.6868 0.4966
P ×4 at 0.5951 0.8907 0.3326
P ×4 at 0.9164 0.8586 0.6556
P ×4 at 0.2070 0.7009 0.9458
P ×4 at 0.7191 0.5475 0.4694
P ×4 at 0.2696 0.5619 0.0244
O ×4 at 0.5331 0.0448 0.0950
O ×4 at 0.3282 0.7094 0.8809
O ×4 at 0.7123 0.9303 0.2858
O ×4 at 0.5265 0.5594 0.1089
O ×4 at 0.1436 0.8269 0.7077
O ×4 at 0.0072 0.7093 0.5858
O ×4 at 0.8235 0.0509 0.3950
O ×4 at 0.2424 0.3178 0.8346
O ×4 at 0.5941 0.4245 0.1747
O ×4 at 0.3486 0.1863 0.9297
O ×4 at 0.0343 0.2246 0.6358
O ×4 at 0.7799 0.5096 0.3884
O ×4 at 0.7832 0.6165 0.4595
O ×4 at 0.7915 0.8730 0.4934
O ×4 at 0.5135 0.8292 0.2491
O ×4 at 0.8138 0.1294 0.5389
O ×4 at 0.0228 0.4207 0.7625
O ×4 at 0.6144 0.7185 0.3533
O ×4 at 0.3508 0.7313 0.0914
O ×4 at 0.1267 0.0294 0.8750
O ×4 at 0.8498 0.0195 0.6052
Volume 367.4 Å³ per formula unit, formation energy -2.013 eV/atom

### CoP2O7
Space group P-1 (No. 2), 40 atoms in the conventional cell
Cell: a = 7.194 Å, b = 8.514 Å, c = 8.942 Å, α = 93.02 °, β = 110.99 °, γ = 92.13 °
Co ×2 at 0.7414 0.2266 0.0139
Co ×2 at 0.5094 0.1692 0.5856
P ×2 at 0.0895 0.6415 0.2449
P ×2 at 0.8312 0.7110 0.7104
P ×2 at 0.5784 0.9050 0.8110
P ×2 at 0.7264 0.5017 0.2485
O ×2 at 0.2172 0.5975 0.6180
O ×2 at 0.0691 0.6712 0.0782
O ×2 at 0.2351 0.7558 0.3718
O ×2 at 0.0256 0.7981 0.7934
O ×2 at 0.5028 0.0480 0.3680
O ×2 at 0.6812 0.7435 0.8004
O ×2 at 0.7302 0.7465 0.5374
O ×2 at 0.8412 0.5286 0.7150
O ×2 at 0.8852 0.6485 0.2697
O ×2 at 0.2592 0.9717 0.0949
O ×2 at 0.5793 0.1270 0.1247
O ×2 at 0.6897 0.4288 0.0808
O ×2 at 0.4728 0.4142 0.7531
O ×2 at 0.4929 0.2509 0.7887
Volume 127.4 Å³ per formula unit, formation energy -1.869 eV/atom

### Co3P4O14
Space group Pc (No. 7), 42 atoms in the conventional cell
Cell: a = 7.155 Å, b = 7.715 Å, c = 9.196 Å, β = 110.07 °
Co ×2 at 0.0014 0.7509 0.5002
Co ×2 at 0.1968 0.1230 0.5312
Co ×2 at 0.8037 0.6275 0.9685
P ×2 at 0.1121 0.5363 0.8024
P ×2 at 0.4017 0.7923 0.7933
P ×2 at 0.5981 0.2984 0.7109
P ×2 at 0.8813 0.0411 0.6958
O ×2 at 0.0040 0.0386 0.8683
O ×2 at 0.0250 0.6680 0.8852
O ×2 at 0.1324 0.3625 0.8788
O ×2 at 0.3241 0.6024 0.8158
O ×2 at 0.3853 0.9078 0.9180
O ×2 at 0.2684 0.8553 0.6329
O ×2 at 0.3847 0.2758 0.6930
O ×2 at 0.6169 0.7518 0.8069
O ×2 at 0.7373 0.3666 0.8696
O ×2 at 0.6343 0.4069 0.5856
O ×2 at 0.6724 0.1040 0.6955
O ×2 at 0.8638 0.8686 0.6163
O ×2 at 0.9554 0.1760 0.6055
O ×2 at 0.0010 0.5346 0.6265
Volume 238.4 Å³ per formula unit, formation energy -2.048 eV/atom

* * *

## Relaxed crystal structure (±0.03 eV per atom)

### CoSbP2O8
Space group P-1 (No. 2), 48 atoms in the conventional cell
Cell: a = 5.921 Å, b = 9.818 Å, c = 9.852 Å, α = 91.58 °, β = 90.83 °, γ = 90.13 °
Co ×2; neighbours 6 O at 1.98–2.48 Å
Co ×2; neighbours 6 O at 1.99–2.48 Å
Sb ×2; neighbours 5 O at 2.06–2.45 Å, 1 P at 2.94 Å
Sb ×2; neighbours 6 O at 1.91–2.06 Å, 1 P at 2.78 Å
P ×2; neighbours 4 O at 1.49–1.61 Å, 1 Sb at 2.78 Å
P ×2; neighbours 4 O at 1.48–1.57 Å, 1 Sb at 2.94 Å
P ×2; neighbours 4 O at 1.50–1.58 Å
P ×2; neighbours 4 O at 1.49–1.60 Å
O ×2; neighbours 1 P at 1.49 Å, 1 Co at 2.01 Å
O ×2; neighbours 1 P at 1.48 Å, 1 Co at 1.98 Å
O ×2; neighbours 1 P at 1.50 Å, 1 Sb at 2.16 Å
O ×2; neighbours 1 P at 1.57 Å, 1 Sb at 1.91 Å
O ×2; neighbours 1 P at 1.49 Å, 1 Co at 1.99 Å
O ×2; neighbours 1 P at 1.50 Å, 1 Co at 1.98 Å
O ×2; neighbours 1 P at 1.58 Å, 1 Sb at 1.94 Å
O ×2; neighbours 1 P at 1.49 Å, 1 Sb at 2.31 Å
O ×2; neighbours 1 P at 1.60 Å, 1 Sb at 2.06 Å, 1 Co at 2.22 Å
O ×2; neighbours 1 P at 1.57 Å, 1 Co at 2.06 Å, 1 Sb at 2.17 Å
O ×2; neighbours 1 P at 1.61 Å, 1 Sb at 2.04 Å, 1 Co at 2.19 Å
O ×2; neighbours 1 P at 1.52 Å, 1 Co at 2.01 Å, 1 Sb at 2.45 Å
O ×2; neighbours 1 P at 1.55 Å, 1 Sb at 2.06 Å, 1 Co at 2.48 Å
O ×2; neighbours 1 P at 1.60 Å, 1 Sb at 2.01 Å, 1 Co at 2.30 Å
O ×2; neighbours 1 P at 1.52 Å, 1 Co at 2.06 Å
O ×2; neighbours 1 P at 1.60 Å, 1 Sb at 2.02 Å, 1 Co at 2.48 Å
Volume 143.1 Å³ per formula unit, formation energy -24.14 eV per formula unit